Relaxed crystal structure (calculated, machine-learned potential, ±0.7 kcal/mol per atom)

Li3FeV4O12
Space group C2 (No. 5), 80 atoms in the conventional cell
Cell: a = 12.102 Å, b = 8.489 Å, c = 10.439 Å, β = 120.25 °
Li ×2 at 0.0000 0.7091 0.5000; neighbours 6 O at 2.00–2.17 Å
Li ×2 at 0.5000 0.7211 0.0000; neighbours 6 O at 2.08–2.24 Å
Li ×4 at 0.7344 0.4080 0.7383; neighbours 5 O at 1.92–2.30 Å
Li ×2 at 0.5000 0.8494 0.5000; neighbours 4 O at 2.04–2.13 Å
Li ×2 at 0.5000 0.3637 0.0000; neighbours 4 O at 2.00–2.26 Å
V ×4 at 0.0108 0.5186 0.7821; neighbours 4 O at 1.69–1.81 Å
V ×4 at 0.5151 0.5365 0.7205; neighbours 4 O at 1.63–1.85 Å
V ×4 at 0.7478 0.7063 0.5442; neighbours 4 O at 1.65–1.82 Å
V ×4 at 0.2319 0.2485 0.9658; neighbours 5 O at 1.66–2.11 Å
Fe ×4 at 0.2394 0.0554 0.2435; neighbours 6 O at 1.95–2.15 Å
O ×4 at 0.5389 0.5226 0.1586; neighbours 1 V at 1.69 Å, 2 Li at 2.00–2.24 Å, 1 Fe at 2.14 Å
O ×4 at 0.5593 0.0238 0.6556; neighbours 1 V at 1.69 Å, 2 Li at 2.04–2.11 Å, 1 Fe at 2.13 Å
O ×4 at 0.9783 0.8632 0.3435; neighbours 1 V at 1.63 Å, 2 Li at 2.00–2.30 Å
O ×4 at 0.0420 0.3332 0.8519; neighbours 2 V at 1.70–2.11 Å, 1 Li at 2.08 Å
O ×4 at 0.7967 0.7228 0.4211; neighbours 1 V at 1.67 Å, 1 Fe at 2.15 Å, 2 Li at 2.17 Å
O ×4 at 0.2961 0.7410 0.8812; neighbours 1 V at 1.79 Å, 2 Li at 1.92–2.14 Å, 1 Fe at 1.95 Å
O ×4 at 0.5834 0.6599 0.4446; neighbours 2 V at 1.76–1.85 Å, 1 Li at 2.13 Å
O ×4 at 0.5948 0.1479 0.9208; neighbours 2 V at 1.69–2.01 Å
O ×4 at 0.8407 0.5607 0.6863; neighbours 2 V at 1.81 Å, 1 Li at 2.08 Å
O ×4 at 0.8259 0.0955 0.1911; neighbours 2 V at 1.74–1.92 Å, 1 Li at 2.04 Å
O ×4 at 0.7493 0.8813 0.6136; neighbours 1 V at 1.65 Å, 1 Fe at 2.05 Å
O ×4 at 0.2089 0.9032 0.0777; neighbours 1 V at 1.66 Å, 1 Fe at 2.04 Å, 1 Li at 2.26 Å
Volume 231.6 Å³ per formula unit, formation energy -1076 kcal/mol